# Mixtures of solids and their lowest-energy products at 0 K (calculated)

EuTe + Nd2Te3: no products of lower energy found

UCl6 + 2 Er -> U + 2 ErCl3
Formation energies (eV): UCl6 -11.32; Er 0.00; U 0.00; ErCl3 -10.05.
ΔE = 1×(0.00) + 2×(-10.05) − 1×(-11.32) − 2×(0.00) = -8.78 ± 0.18 eV

GeO2 + 2 Zn -> Ge + 2 ZnO
Formation energies (eV): GeO2 -6.01; Zn 0.00; Ge 0.00; ZnO -3.65.
ΔE = 1×(0.00) + 2×(-3.65) − 1×(-6.01) − 2×(0.00) = -1.29 ± 0.1 eV

EuTe + Pr2Te3: no products of lower energy found
Ta3N5 + YN: no products of lower energy found
Sc2O3 + Cr2O3: no products of lower energy found

EuTe + Cr: no products of lower energy found
Ag2O + Lu2O3 → 2 AgLuO2   -7 ± 13 kJ/mol
3 OsCl4 + 4 Cr → 3 Os + 4 CrCl3   -1491 ± 40 kJ/mol
CeI3 + Al: no products of lower energy found
RbF + Bi: no products of lower energy found
Ir2S3 + Cr2S3: no products of lower energy found